## Crystal structure (computed, from a machine-learned potential, ±0.7 kcal/mol per atom)

MgNi4Sb4S4
Space group R3 (No. 146), 39 atoms in the conventional cell
Cell: a = 8.228 Å, c = 11.969 Å
Mg ×3 at 0.3333 0.6667 0.3700; neighbours 3 S at 2.44 Å
Ni ×9 at 0.8379 0.1631 0.1863; neighbours 2 S at 2.27–2.37 Å, 3 Sb at 2.54–2.62 Å
Ni ×3 at 0.0000 0.0000 0.4826; neighbours 3 S at 2.37 Å, 3 Sb at 2.53 Å
Sb ×9 at 0.5949 0.6628 0.0399; neighbours 3 Ni at 2.53–2.62 Å, 1 S at 2.60 Å
Sb ×3 at 0.3333 0.6667 0.5934; neighbours 3 Ni at 2.59 Å, 1 S at 2.62 Å
S ×9 at 0.7687 0.0235 0.5879; neighbours 2 Ni at 2.27–2.37 Å, 1 Mg at 2.44 Å, 1 Sb at 2.60 Å
S ×3 at 0.0000 0.0000 0.1459; neighbours 3 Ni at 2.37 Å, 1 Sb at 2.62 Å
Volume 233.9 Å³ per formula unit, formation energy -86 kcal/mol